## Relaxed crystal structures (calculated, ±3 kJ/mol per atom)

MgMn6O6F6
Space group P1 (No. 1), 19 atoms in the conventional cell
Cell: a = 4.739 Å, b = 4.812 Å, c = 9.291 Å, α = 92.16 °, β = 90.27 °, γ = 90.68 °
Mg ×1 at 0.5571 0.9724 0.5006; neighbours 3 F at 1.88–2.00 Å, 3 O at 1.93–2.31 Å
Mn ×1 at 0.9871 0.0731 0.0012; neighbours 3 O at 1.87–1.97 Å, 3 F at 2.04–2.25 Å
Mn ×1 at 0.0410 0.9710 0.6927; neighbours 3 O at 1.88–1.90 Å, 3 F at 1.96–2.24 Å
Mn ×1 at 0.0680 0.9939 0.3051; neighbours 3 O at 2.01–2.10 Å, 2 F at 2.07–2.12 Å
Mn ×1 at 0.4956 0.5024 0.1654; neighbours 3 O at 1.89–1.94 Å, 3 F at 1.97–2.45 Å
Mn ×1 at 0.5371 0.5571 0.8416; neighbours 3 O at 1.92 Å, 3 F at 2.00–2.47 Å
Mn ×1 at 0.2083 0.5035 0.5025; neighbours 3 O at 1.92–2.06 Å, 1 F at 2.03 Å
O ×1 at 0.1779 0.1082 0.5183; neighbours 3 Mn at 1.89–2.10 Å, 1 Mg at 1.93 Å
O ×1 at 0.1775 0.2608 0.1529; neighbours 3 Mn at 1.87–2.01 Å
O ×1 at 0.3524 0.7260 0.6826; neighbours 3 Mn at 1.90–2.06 Å, 1 Mg at 2.31 Å
O ×1 at 0.3621 0.6939 0.3335; neighbours 3 Mn at 1.90–2.04 Å, 1 Mg at 2.21 Å
O ×1 at 0.6790 0.3426 0.9962; neighbours 3 Mn at 1.92–1.97 Å
O ×1 at 0.8421 0.8277 0.8485; neighbours 3 Mn at 1.88–1.93 Å
F ×1 at 0.2197 0.2795 0.8336; neighbours 3 Mn at 2.00–2.18 Å
F ×1 at 0.3009 0.7871 0.0052; neighbours 3 Mn at 2.04–2.26 Å
F ×1 at 0.7176 0.2122 0.6625; neighbours 2 Mn at 1.96–2.47 Å, 1 Mg at 2.00 Å
F ×1 at 0.6875 0.2079 0.3502; neighbours 1 Mg at 1.93 Å, 2 Mn at 2.12–2.45 Å
F ×1 at 0.8307 0.6974 0.5225; neighbours 1 Mg at 1.88 Å, 2 Mn at 2.03–2.24 Å
F ×1 at 0.8001 0.7833 0.1614; neighbours 3 Mn at 1.97–2.25 Å
Volume 211.7 Å³ per formula unit, formation energy -4449 kJ/mol

MgMn6O8F4
Space group P-1 (No. 2), 19 atoms in the conventional cell
Cell: a = 5.638 Å, b = 5.795 Å, c = 6.920 Å, α = 73.28 °, β = 74.35 °, γ = 82.39 °
Mg ×1 at 0.0000 0.5000 0.5000; neighbours 4 F at 1.94–1.98 Å, 2 O at 2.00 Å
Mn ×1 at 0.0000 0.0000 0.0000; neighbours 4 O at 1.90–1.94 Å, 2 F at 2.22 Å
Mn ×2 at 0.3780 0.2945 0.1624; neighbours 5 O at 1.88–2.12 Å
Mn ×1 at 0.0000 0.0000 0.5000; neighbours 4 O at 1.89–1.94 Å, 2 F at 2.42 Å
Mn ×2 at 0.3713 0.2851 0.6865; neighbours 3 O at 1.80–1.98 Å, 3 F at 2.07–2.20 Å
O ×2 at 0.7558 0.7773 0.5322; neighbours 3 Mn at 1.94–1.98 Å, 1 Mg at 2.00 Å
O ×2 at 0.1149 0.0898 0.2070; neighbours 3 Mn at 1.89–1.94 Å
O ×2 at 0.4445 0.4238 0.8723; neighbours 3 Mn at 1.86–1.95 Å
O ×2 at 0.6661 0.0206 0.1542; neighbours 3 Mn at 1.80–2.12 Å
F ×2 at 0.0264 0.6290 0.2031; neighbours 1 Mg at 1.94 Å, 2 Mn at 2.20 Å
F ×2 at 0.7134 0.3514 0.4818; neighbours 1 Mg at 1.98 Å, 3 Mn at 2.07–2.42 Å
Volume 208.1 Å³ per formula unit, formation energy -4248 kJ/mol

MgMn6O4F8
Space group P1 (No. 1), 19 atoms in the conventional cell
Cell: a = 5.196 Å, b = 5.932 Å, c = 7.862 Å, α = 84.06 °, β = 82.95 °, γ = 78.60 °
Mg ×1 at 0.5063 0.8225 0.1827; neighbours 4 F at 1.94–2.06 Å, 2 O at 2.03–2.04 Å
Mn ×1 at 0.4286 0.4490 0.9658; neighbours 2 O at 2.00–2.18 Å, 3 F at 2.01–2.22 Å
Mn ×1 at 0.6261 0.8480 0.6645; neighbours 3 O at 2.02–2.11 Å, 2 F at 2.28–2.36 Å
Mn ×1 at 0.5456 0.2391 0.3633; neighbours 3 F at 2.04–2.20 Å, 2 O at 2.07–2.19 Å
Mn ×1 at 0.9525 0.3252 0.6637; neighbours 2 O at 1.81–1.83 Å, 4 F at 1.99–2.22 Å
Mn ×1 at 0.0106 0.6807 0.3288; neighbours 2 O at 1.88–1.90 Å, 4 F at 1.98–2.10 Å
Mn ×1 at 0.9978 0.0032 0.9702; neighbours 1 O at 2.00 Å, 5 F at 2.07–2.23 Å
O ×1 at 0.8485 0.0532 0.7432; neighbours 3 Mn at 1.83–2.02 Å
O ×1 at 0.6501 0.5089 0.7450; neighbours 3 Mn at 1.81–2.03 Å
O ×1 at 0.6818 0.8647 0.3931; neighbours 3 Mn at 1.88–2.19 Å, 1 Mg at 2.04 Å
O ×1 at 0.3491 0.5327 0.2337; neighbours 3 Mn at 1.90–2.18 Å, 1 Mg at 2.03 Å
F ×1 at 0.8681 0.3722 0.3948; neighbours 3 Mn at 2.04–2.19 Å
F ×1 at 0.8709 0.6976 0.0936; neighbours 1 Mg at 1.96 Å, 2 Mn at 2.05–2.15 Å
F ×1 at 0.6122 0.1347 0.0983; neighbours 1 Mg at 2.06 Å, 3 Mn at 2.15–2.20 Å
F ×1 at 0.3133 0.1550 0.5858; neighbours 3 Mn at 2.00–2.28 Å
F ×1 at 0.3908 0.8297 0.9402; neighbours 1 Mg at 2.06 Å, 3 Mn at 2.09–2.36 Å
F ×1 at 0.0938 0.6066 0.5692; neighbours 2 Mn at 1.98–1.99 Å
F ×1 at 0.1426 0.9788 0.2286; neighbours 1 Mg at 1.94 Å, 2 Mn at 2.07–2.23 Å
F ×1 at 0.1251 0.3146 0.9102; neighbours 3 Mn at 2.01–2.22 Å
Volume 234.9 Å³ per formula unit, formation energy -4812 kJ/mol

MgMn6O5F7
Space group P1 (No. 1), 19 atoms in the conventional cell
Cell: a = 6.118 Å, b = 6.224 Å, c = 6.444 Å, α = 79.83 °, β = 79.77 °, γ = 62.33 °
Mg ×1 at 0.4068 0.9170 0.8364; neighbours 2 F at 1.98 Å, 4 O at 2.13–2.25 Å
Mn ×1 at 0.8949 0.4373 0.8344; neighbours 4 O at 1.89–1.97 Å, 2 F at 2.30–2.39 Å
Mn ×1 at 0.4091 0.4391 0.7101; neighbours 2 O at 2.05–2.16 Å, 5 F at 2.06–2.46 Å
Mn ×1 at 0.6918 0.6611 0.3328; neighbours 3 O at 1.83–1.98 Å, 3 F at 1.93–2.46 Å
Mn ×1 at 0.2879 0.3598 0.1843; neighbours 2 O at 1.83–1.85 Å, 4 F at 1.93–2.39 Å
Mn ×1 at 0.9945 0.0482 0.4598; neighbours 4 F at 2.03–2.44 Å, 2 O at 2.04–2.12 Å
Mn ×1 at 0.8837 0.9257 0.9401; neighbours 2 O at 2.07 Å, 5 F at 2.10–2.31 Å
O ×1 at 0.6306 0.6148 0.6457; neighbours 3 Mn at 1.97–2.05 Å, 1 Mg at 2.18 Å
O ×1 at 0.2088 0.2895 0.9517; neighbours 3 Mn at 1.83–2.16 Å, 1 Mg at 2.25 Å
O ×1 at 0.0445 0.1246 0.7376; neighbours 3 Mn at 1.89–2.08 Å, 1 Mg at 2.13 Å
O ×1 at 0.7128 0.6983 0.0221; neighbours 3 Mn at 1.96–2.07 Å, 1 Mg at 2.15 Å
O ×1 at 0.9917 0.3887 0.3382; neighbours 3 Mn at 1.83–2.12 Å
F ×1 at 0.0545 0.6978 0.6595; neighbours 4 Mn at 2.06–2.30 Å
F ×1 at 0.3775 0.9508 0.3308; neighbours 3 Mn at 1.93–2.39 Å
F ×1 at 0.8637 0.9058 0.2797; neighbours 3 Mn at 2.03–2.17 Å
F ×1 at 0.4332 0.4461 0.3781; neighbours 3 Mn at 1.93–2.46 Å
F ×1 at 0.6182 0.0697 0.6795; neighbours 1 Mg at 1.98 Å, 3 Mn at 2.07–2.44 Å
F ×1 at 0.2559 0.7051 0.9962; neighbours 1 Mg at 1.99 Å, 3 Mn at 2.10–2.46 Å
F ×1 at 0.6148 0.2789 0.0164; neighbours 4 Mn at 1.98–2.39 Å
Volume 212.7 Å³ per formula unit, formation energy -4710 kJ/mol

MgMn6O10F2
Space group P1 (No. 1), 19 atoms in the conventional cell
Cell: a = 4.876 Å, b = 5.573 Å, c = 7.288 Å, α = 84.25 °, β = 87.53 °, γ = 83.64 °
Mg ×1 at 0.0069 0.6503 0.8332; neighbours 5 O at 1.94–2.04 Å, 1 F at 2.01 Å
Mn ×1 at 0.5121 0.5183 0.0077; neighbours 6 O at 1.89–2.55 Å
Mn ×1 at 0.5089 0.8493 0.6593; neighbours 5 O at 1.88–2.12 Å, 1 F at 2.39 Å
Mn ×1 at 0.5229 0.1835 0.3352; neighbours 5 O at 1.84–1.92 Å, 1 F at 2.12 Å
Mn ×1 at 0.9631 0.2785 0.6477; neighbours 5 O at 1.84–2.09 Å, 1 F at 2.28 Å, 1 Mn at 2.78 Å
Mn ×1 at 0.9873 0.6594 0.3228; neighbours 4 O at 1.83–2.15 Å, 2 F at 1.98–2.39 Å
Mn ×1 at 0.0021 0.0363 0.9999; neighbours 5 O at 1.83–2.01 Å, 1 F at 1.93 Å, 1 Mn at 2.78 Å
O ×1 at 0.7935 0.3423 0.4245; neighbours 3 Mn at 1.84–2.15 Å
O ×1 at 0.8290 0.9967 0.7854; neighbours 3 Mn at 1.85–2.12 Å, 1 Mg at 2.03 Å
O ×1 at 0.8596 0.7306 0.0889; neighbours 3 Mn at 1.83–2.30 Å, 1 Mg at 2.04 Å
O ×1 at 0.6973 0.2162 0.0970; neighbours 3 Mn at 1.85–1.90 Å
O ×1 at 0.6720 0.5332 0.7586; neighbours 3 Mn at 1.93–2.09 Å, 1 Mg at 1.94 Å
O ×1 at 0.6920 0.8734 0.4223; neighbours 3 Mn at 1.89–1.93 Å
O ×1 at 0.3175 0.1377 0.5532; neighbours 3 Mn at 1.85–1.94 Å
O ×1 at 0.3218 0.4811 0.2384; neighbours 3 Mn at 1.89–1.92 Å
O ×1 at 0.3134 0.8149 0.8990; neighbours 3 Mn at 1.94–2.01 Å, 1 Mg at 1.94 Å
O ×1 at 0.1433 0.3011 0.8764; neighbours 3 Mn at 1.83–2.55 Å, 1 Mg at 1.98 Å
F ×1 at 0.1469 0.6343 0.5701; neighbours 3 Mn at 1.98–2.39 Å, 1 Mg at 2.01 Å
F ×1 at 0.2104 0.0130 0.2216; neighbours 3 Mn at 1.93–2.39 Å
Volume 195.7 Å³ per formula unit, formation energy -3861 kJ/mol

MgMn6O10F2
Space group P-1 (No. 2), 19 atoms in the conventional cell
Cell: a = 4.960 Å, b = 5.473 Å, c = 7.556 Å, α = 81.34 °, β = 83.57 °, γ = 83.34 °
Mg ×1 at 0.0000 0.5000 0.5000; neighbours 4 O at 1.94–2.03 Å, 2 F at 1.96 Å
Mn ×2 at 0.4830 0.3200 0.6673; neighbours 5 O at 1.87–2.26 Å, 1 F at 2.42 Å
Mn ×1 at 0.5000 0.0000 0.0000; neighbours 6 O at 1.90–2.43 Å
Mn ×2 at 0.9846 0.1261 0.3213; neighbours 5 O at 1.76–2.09 Å, 1 F at 2.05 Å
Mn ×1 at 0.0000 0.5000 0.0000; neighbours 4 O at 1.92 Å, 2 F at 2.18 Å
O ×2 at 0.8443 0.2001 0.1131; neighbours 3 Mn at 1.76–2.43 Å
O ×2 at 0.8414 0.8577 0.4415; neighbours 3 Mn at 1.78–2.26 Å, 1 Mg at 2.03 Å
O ×2 at 0.6938 0.0371 0.7676; neighbours 3 Mn at 1.85–1.90 Å
O ×2 at 0.6910 0.3608 0.4330; neighbours 1 Mg at 1.94 Å, 3 Mn at 1.94–2.02 Å
O ×2 at 0.6880 0.6958 0.0983; neighbours 3 Mn at 1.87–1.92 Å
F ×2 at 0.8319 0.5508 0.7409; neighbours 1 Mg at 1.96 Å, 3 Mn at 2.05–2.42 Å
Volume 200.5 Å³ per formula unit, formation energy -3872 kJ/mol